# Crystal structures (computed, ±0.05 eV per atom)

AlN
Space group P6_3/mmc (No. 194), 4 atoms in the conventional cell
Cell: a = 3.283 Å, c = 4.139 Å
Al ×2 at 0.3333 0.6667 0.7500; neighbours 5 N at 1.90–2.07 Å
N ×2 at 0.3333 0.6667 0.2500; neighbours 5 Al at 1.90–2.07 Å
Volume 19.3 Å³ per formula unit, formation energy -3.03 eV per formula unit

KAgCl3
Space group Pm-3m (No. 221), 5 atoms in the conventional cell
Cell: a = 4.993 Å
K ×1 at 0.5000 0.5000 0.5000; neighbours 12 Cl at 3.53 Å
Ag ×1 at 0.0000 0.0000 0.0000; neighbours 6 Cl at 2.50 Å
Cl ×3 at 0.5000 0.0000 0.0000; neighbours 2 Ag at 2.50 Å, 4 K at 3.53 Å
Volume 124.5 Å³ per formula unit, formation energy -5.83 eV per formula unit

MnCN2
Space group R-3m (No. 166), 12 atoms in the conventional cell
Cell: a = 3.343 Å, c = 14.306 Å
Mn ×3 at 0.6667 0.3333 0.3333; neighbours 6 N at 2.25 Å
C ×3 at 0.3333 0.6667 0.1667; neighbours 2 N at 1.23 Å
N ×6 at 0.3333 0.6667 0.0809; neighbours 1 C at 1.23 Å, 3 Mn at 2.25 Å
Volume 46.1 Å³ per formula unit, formation energy -1.00 eV per formula unit

HfZn2
Space group Fd-3m (No. 227), 24 atoms in the conventional cell, origin choice 2
Cell: a = 7.312 Å
Hf ×8 at 0.6250 0.1250 0.6250; neighbours 12 Zn at 3.03 Å, 4 Hf at 3.17 Å
Zn ×16 at 0.2500 0.2500 0.5000; neighbours 6 Zn at 2.59 Å, 6 Hf at 3.03 Å
Volume 48.9 Å³ per formula unit, formation energy -0.69 eV per formula unit

Y2AuPb
Space group Fm-3m (No. 225), 16 atoms in the conventional cell
Cell: a = 7.331 Å
Y ×8 at 0.7500 0.7500 0.2500; neighbours 4 Au at 3.17 Å, 4 Pb at 3.17 Å, 6 Y at 3.67 Å
Pb ×4 at 0.0000 0.0000 0.5000; neighbours 8 Y at 3.17 Å
Au ×4 at 0.0000 0.0000 0.0000; neighbours 8 Y at 3.17 Å
Volume 98.5 Å³ per formula unit, formation energy -2.82 eV per formula unit

Pd6SnTe2
Space group I4mm (No. 107), 18 atoms in the conventional cell
Cell: a = 4.004 Å, c = 20.525 Å
Sn ×2 at 0.5000 0.5000 0.4993; neighbours 12 Pd at 2.77–2.83 Å
Te ×2 at 0.5000 0.5000 0.1777; neighbours 5 Pd at 2.58–2.61 Å
Te ×2 at 0.0000 0.0000 0.3162; neighbours 8 Pd at 2.72–2.84 Å
Pd ×4 at 0.0000 0.5000 0.4062; neighbours 2 Te at 2.72 Å, 2 Sn at 2.77 Å, 8 Pd at 2.80–2.91 Å
Pd ×4 at 0.5000 0.0000 0.0960; neighbours 2 Te at 2.61 Å, 6 Pd at 2.79–2.83 Å, 2 Sn at 2.82 Å
Pd ×2 at 0.5000 0.5000 0.0016; neighbours 8 Pd at 2.79 Å, 4 Sn at 2.83 Å
Pd ×2 at 0.5000 0.5000 0.3033; neighbours 5 Te at 2.58–2.84 Å, 4 Pd at 2.91 Å
Volume 164.5 Å³ per formula unit, formation energy -4.38 eV per formula unit

* * *

# Crystal structure (±0.03 eV per atom)

TlMo6S8
Space group R-3 (No. 148), 45 atoms in the conventional cell
Cell: a = 9.114 Å, c = 11.618 Å
Tl ×3 at 0.6667 0.3333 0.3333; neighbours 8 S at 2.85–3.15 Å
Mo ×18 at 0.3211 0.4908 0.2667; neighbours 5 S at 2.38–2.51 Å, 4 Mo at 2.68–2.79 Å
S ×6 at 0.3333 0.6667 0.4216; neighbours 3 Mo at 2.38 Å, 1 Tl at 2.85 Å
S ×18 at 0.3596 0.9882 0.2477; neighbours 4 Mo at 2.44–2.51 Å, 1 Tl at 3.15 Å
Volume 278.6 Å³ per formula unit, formation energy -10.72 eV per formula unit
Same arrangement of atoms: TiMo6Se8, ErMo6S8, NdMo6S8, PrMo6S8